## Crystal structures (computed, from a machine-learned potential, ±0.05 eV/atom)

### CaB2O8
Space group P2/c (No. 13), 44 atoms in the conventional cell
Cell: a = 7.132 Å, b = 5.485 Å, c = 14.961 Å, β = 114.44 °
Ca ×4 at 0.7517 0.0633 0.5098; neighbours 9 O at 2.23–2.97 Å
B ×4 at 0.6153 0.6604 0.6287; neighbours 4 O at 1.32–1.68 Å
B ×4 at 0.7782 0.2665 0.8561; neighbours 3 O at 1.29–1.48 Å
O ×4 at 0.6084 0.8899 0.6009; neighbours 1 B at 1.32 Å, 2 Ca at 2.23–2.43 Å
O ×4 at 0.8961 0.0847 0.8981; neighbours 1 B at 1.29 Å, 2 Ca at 2.32–2.44 Å
O ×4 at 0.7358 0.6135 0.7504; neighbours 1 O at 1.33 Å, 1 B at 1.68 Å
O ×4 at 0.7897 0.3807 0.7691; neighbours 1 O at 1.33 Å, 1 B at 1.48 Å
O ×4 at 0.7232 0.4713 0.5910; neighbours 1 O at 1.33 Å, 1 B at 1.53 Å, 1 Ca at 2.59 Å
O ×4 at 0.1356 0.5796 0.9319; neighbours 1 O at 1.33 Å, 2 Ca at 2.80–2.97 Å
O ×4 at 0.4102 0.5840 0.6147; neighbours 1 O at 1.44 Å, 1 B at 1.45 Å, 1 Ca at 2.60 Å
O ×4 at 0.6130 0.3248 0.8798; neighbours 1 B at 1.40 Å, 1 O at 1.44 Å, 1 Ca at 2.78 Å
Volume 133.2 Å³ per formula unit, formation energy -1.478 eV/atom

### HoAuGe
Space group P6_3mc (No. 186), 6 atoms in the conventional cell
Cell: a = 4.384 Å, c = 7.201 Å
Ho ×2 at 0.0000 0.0000 0.4592; neighbours 6 Ge at 2.94–3.29 Å, 6 Au at 2.96–3.26 Å, 8 Ho at 3.60–4.38 Å
Ge ×2 at 0.3333 0.6667 0.7512; neighbours 4 Au at 2.59–3.04 Å, 6 Ho at 2.94–3.29 Å
Au ×2 at 0.6667 0.3333 0.6729; neighbours 4 Ge at 2.59–3.04 Å, 6 Ho at 2.96–3.26 Å
Volume 59.9 Å³ per formula unit, formation energy -0.900 eV/atom
Same arrangement of atoms: CeZnTl, EuHgPb, PrCdTl, SmCuSn

### SrNiPrGdO6
Space group F-43m (No. 216), 40 atoms in the conventional cell
Cell: a = 7.986 Å
Sr ×4 at 0.2500 0.2500 0.2500; neighbours 12 O at 2.83 Å
Pr ×4 at 0.7500 0.7500 0.7500; neighbours 12 O at 2.83 Å
Gd ×4 at 0.0000 0.0000 0.5000; neighbours 6 O at 2.16 Å
Ni ×4 at 0.0000 0.0000 0.0000; neighbours 6 O at 1.84 Å
O ×24 at 0.7700 0.0000 0.0000; neighbours 1 Ni at 1.84 Å, 1 Gd at 2.16 Å, 2 Pr at 2.83 Å, 2 Sr at 2.83 Å
Volume 127.3 Å³ per formula unit, formation energy -2.673 eV/atom
Same arrangement of atoms: LiBaLaTeO6, NaEuDySbO6, CaEuMnZrO6, NaSrSmFeO6

### La2I5
Space group P2_1/m (No. 11), 14 atoms in the conventional cell
Cell: a = 8.482 Å, b = 4.388 Å, c = 14.529 Å, β = 90.37 °
La ×2 at 0.9235 0.7500 0.1605; neighbours 8 I at 3.24–3.78 Å
La ×2 at 0.4241 0.7500 0.6575; neighbours 7 I at 3.21–3.35 Å
I ×2 at 0.3289 0.7500 0.2702; neighbours 3 La at 3.21–3.78 Å
I ×2 at 0.8444 0.7500 0.9324; neighbours 3 La at 3.25–3.38 Å
I ×2 at 0.3020 0.2500 0.5076; neighbours 3 La at 3.26–3.35 Å
I ×2 at 0.9538 0.2500 0.3236; neighbours 3 La at 3.22–3.24 Å
I ×2 at 0.6451 0.2500 0.1229; neighbours 3 La at 3.25–3.27 Å
Volume 270.4 Å³ per formula unit, formation energy -1.676 eV/atom

### KMn2HP2O9
Space group P2_1/m (No. 11), 30 atoms in the conventional cell
Cell: a = 6.207 Å, b = 6.861 Å, c = 8.793 Å, β = 107.50 °
K ×2 at 0.9476 0.2500 0.3296; neighbours 11 O at 2.61–3.53 Å
Mn ×2 at 0.5000 0.5000 0.5000; neighbours 6 O at 1.91–2.22 Å
Mn ×2 at 0.4636 0.2500 0.7871; neighbours 6 O at 1.90–2.24 Å
P ×2 at 0.8906 0.2500 0.6907; neighbours 4 O at 1.52–1.54 Å
P ×2 at 0.4326 0.2500 0.1551; neighbours 4 O at 1.51–1.58 Å
H ×2 at 0.0784 0.2500 0.9952; neighbours 1 O at 0.97 Å
O ×2 at 0.7876 0.2500 0.8291; neighbours 1 P at 1.54 Å, 1 Mn at 1.93 Å
O ×2 at 0.4176 0.2500 0.5618; neighbours 3 Mn at 1.91 Å, 1 K at 3.02 Å
O ×2 at 0.5197 0.2500 0.0119; neighbours 1 P at 1.51 Å, 1 Mn at 1.90 Å, 1 K at 3.22 Å
O ×2 at 0.1451 0.2500 0.7638; neighbours 1 P at 1.52 Å, 1 Mn at 1.93 Å, 2 K at 3.53 Å
O ×2 at 0.1666 0.2500 0.1073; neighbours 1 H at 0.97 Å, 1 P at 1.58 Å, 1 K at 2.70 Å
O ×4 at 0.8158 0.4321 0.5853; neighbours 1 P at 1.54 Å, 1 Mn at 1.93 Å, 2 K at 2.61–2.90 Å
O ×4 at 0.5173 0.4299 0.2579; neighbours 1 P at 1.53 Å, 2 Mn at 2.22–2.24 Å, 1 K at 2.84 Å
Volume 178.6 Å³ per formula unit, formation energy -2.304 eV/atom

### ZnPb2F6
Space group P4_2/ncm (No. 138), 36 atoms in the conventional cell, origin choice 2
Cell: a = 5.610 Å, c = 15.849 Å
Zn ×4 at 0.0000 0.0000 0.0000; neighbours 6 F at 1.98–2.06 Å
Pb ×8 at 0.5110 0.5110 0.3438; neighbours 7 F at 2.48–2.83 Å
F ×4 at 0.2500 0.2500 0.2581; neighbours 4 Pb at 2.48 Å
F ×4 at 0.2500 0.7500 0.7500; neighbours 4 Pb at 2.48 Å
F ×4 at 0.2500 0.2500 0.4659; neighbours 2 Zn at 2.06 Å, 2 Pb at 2.83 Å
F ×8 at 0.5558 0.5558 0.8776; neighbours 1 Zn at 1.99 Å, 2 Pb at 2.50 Å
F ×4 at 0.2500 0.7500 0.5000; neighbours 2 Zn at 1.98 Å
Volume 124.7 Å³ per formula unit, formation energy -2.442 eV/atom

### PrErTl2
Space group I4/mmm (No. 139), 8 atoms in the conventional cell
Cell: a = 5.371 Å, c = 7.551 Å
Pr ×2 at 0.0000 0.0000 0.5000; neighbours 8 Tl at 3.28 Å, 6 Er at 3.78–3.80 Å
Er ×2 at 0.5000 0.5000 0.5000; neighbours 8 Tl at 3.28 Å, 6 Pr at 3.78–3.80 Å
Tl ×4 at 0.0000 0.5000 0.7500; neighbours 4 Er at 3.28 Å, 4 Pr at 3.28 Å
Volume 108.9 Å³ per formula unit, formation energy -0.531 eV/atom
Same arrangement of atoms: NaTl2Sn, RbKHg2

### La3SmCr2Fe2O12
Space group Pmm2 (No. 25), 20 atoms in the conventional cell
Cell: a = 3.929 Å, b = 7.666 Å, c = 7.722 Å
La ×1 at 0.0000 0.5000 0.2491; neighbours 12 O at 2.48–3.09 Å
La ×1 at 0.0000 0.5000 0.7523; neighbours 12 O at 2.49–3.08 Å
La ×1 at 0.0000 0.0000 0.7509; neighbours 12 O at 2.46–3.03 Å
Sm ×1 at 0.0000 0.0000 0.2629; neighbours 12 O at 2.44–3.16 Å
Cr ×2 at 0.5000 0.2485 0.4984; neighbours 6 O at 1.95–1.97 Å
Fe ×2 at 0.5000 0.2463 0.0024; neighbours 6 O at 1.94–2.02 Å
O ×1 at 0.5000 0.5000 0.0495; neighbours 2 Fe at 1.98 Å, 4 La at 2.50–3.02 Å
O ×1 at 0.5000 0.5000 0.4453; neighbours 2 Cr at 1.97 Å, 4 La at 2.48–3.08 Å
O ×1 at 0.5000 0.0000 0.9431; neighbours 2 Fe at 1.94 Å, 2 La at 2.46 Å, 2 Sm at 3.16 Å
O ×1 at 0.5000 0.0000 0.5524; neighbours 2 Cr at 1.95 Å, 2 La at 2.49 Å, 2 Sm at 2.98 Å
O ×2 at 0.5000 0.1885 0.2527; neighbours 1 Cr at 1.95 Å, 1 Fe at 1.98 Å, 2 Sm at 2.44 Å, 2 La at 3.09 Å
O ×2 at 0.5000 0.3008 0.7464; neighbours 1 Cr at 1.96 Å, 1 Fe at 2.02 Å, 4 La at 2.49–3.03 Å
O ×2 at 0.0000 0.2491 0.0036; neighbours 2 Fe at 1.96 Å, 3 La at 2.70–2.73 Å, 1 Sm at 2.77 Å
O ×2 at 0.0000 0.2449 0.4936; neighbours 2 Cr at 1.97 Å, 1 Sm at 2.59 Å, 3 La at 2.72–2.80 Å
Volume 232.6 Å³ per formula unit, formation energy -2.954 eV/atom